## Relaxed crystal structures (calculated, ±0.05 eV per atom)

### Cr2OsB3
Space group Pm (No. 6), 24 atoms in the conventional cell
Cell: a = 4.249 Å, b = 2.917 Å, c = 17.371 Å, β = 90.17 °
Cr ×1 at 0.8820 0.0000 0.3955
Cr ×1 at 0.8772 0.0000 0.7259
Cr ×1 at 0.3996 0.5000 0.1070
Cr ×1 at 0.3730 0.5000 0.4377
Cr ×1 at 0.3715 0.5000 0.7664
Cr ×1 at 0.1111 0.5000 0.2795
Cr ×1 at 0.1053 0.5000 0.6098
Cr ×1 at 0.1190 0.5000 0.9373
B ×1 at 0.1251 0.0000 0.1810
B ×1 at 0.1099 0.0000 0.5114
B ×1 at 0.1117 0.0000 0.8405
B ×1 at 0.3970 0.0000 0.0094
B ×1 at 0.3827 0.0000 0.3478
B ×1 at 0.3803 0.0000 0.6764
B ×1 at 0.9046 0.5000 0.1594
B ×1 at 0.8947 0.5000 0.4886
B ×1 at 0.8960 0.5000 0.8183
B ×1 at 0.6066 0.5000 0.3281
B ×1 at 0.6038 0.5000 0.6564
B ×1 at 0.6163 0.5000 0.9876
Os ×1 at 0.6144 0.0000 0.2316
Os ×1 at 0.6058 0.0000 0.5582
Os ×1 at 0.6067 0.0000 0.8861
Os ×1 at 0.9058 0.0000 0.0602
Volume 53.8 Å³ per formula unit, formation energy -1.53 eV per formula unit

### Cr5B2P
Space group I4/mcm (No. 140), 32 atoms in the conventional cell
Cell: a = 5.559 Å, c = 10.377 Å
Cr ×4 at 0.5000 0.5000 0.5000
Cr ×16 at 0.1689 0.6689 0.3609
B ×8 at 0.3826 0.8826 0.5000
P ×4 at 0.5000 0.5000 0.2500
Volume 80.2 Å³ per formula unit, formation energy -3.56 eV per formula unit

### PrCr2B6
Space group Immm (No. 71), 18 atoms in the conventional cell
Cell: a = 3.091 Å, b = 6.560 Å, c = 8.329 Å
Pr ×2 at 0.0000 0.5000 0.0000
Cr ×4 at 0.5000 0.5000 0.3454
B ×4 at 0.5000 0.1401 0.0000
B ×8 at 0.5000 0.2364 0.1970
Volume 84.4 Å³ per formula unit, formation energy -5.01 eV per formula unit

### CrRe13B6
Space group P3m1 (No. 156), 20 atoms in the conventional cell
Cell: a = 7.461 Å, c = 4.866 Å
Cr ×1 at 0.6667 0.3333 0.4096
Re ×3 at 0.8772 0.1228 0.4527
Re ×3 at 0.7868 0.2132 0.9512
Re ×1 at 0.0000 0.0000 0.9100
Re ×3 at 0.4568 0.5432 0.2494
Re ×3 at 0.2106 0.7894 0.7500
B ×3 at 0.1428 0.8572 0.1616
B ×3 at 0.5257 0.4743 0.6539
Volume 234.6 Å³ per formula unit, formation energy -4.37 eV per formula unit